Relaxed crystal structures (computed, machine-learned potential, ±5 kJ/mol per atom)

### Cs2CrH8Cl5O4
Space group C2/c (No. 15), 80 atoms in the conventional cell
Cell: a = 18.985 Å, b = 6.040 Å, c = 13.854 Å, β = 118.18 °
Cs ×8 at 0.7025 0.0130 0.8275
Cr ×4 at 0.0000 0.0000 0.0000
H ×8 at 0.1084 0.2511 0.9919
H ×8 at 0.4135 0.1563 0.4910
H ×8 at 0.9858 0.6683 0.6098
H ×8 at 0.0378 0.2275 0.8731
Cl ×8 at 0.8922 0.0085 0.8276
Cl ×8 at 0.6948 0.0103 0.5717
Cl ×4 at 0.0000 0.4858 0.7500
O ×8 at 0.9689 0.7089 0.5337
O ×8 at 0.0669 0.1478 0.9424
Volume 350.1 Å³ per formula unit, formation energy -2822 kJ/mol

### Mg6MnCu
Space group Amm2 (No. 38), 16 atoms in the conventional cell
Cell: a = 4.863 Å, b = 6.135 Å, c = 10.585 Å
Mg ×4 at 0.5000 0.7388 0.0880
Mg ×2 at 0.5000 0.5000 0.8342
Mg ×4 at 0.0000 0.7566 0.9101
Mg ×2 at 0.0000 0.5000 0.6645
Mn ×2 at 0.5000 0.5000 0.3293
Cu ×2 at 0.0000 0.5000 0.1759
Volume 157.9 Å³ per formula unit, formation energy 67 kJ/mol

### Sr2FeSnO6
Space group P1 (No. 1), 40 atoms in the conventional cell
Cell: a = 7.801 Å, b = 8.020 Å, c = 8.812 Å, α = 117.02 °, β = 90.05 °, γ = 90.02 °
Sr ×1 at 0.4997 0.7472 0.4986
Sr ×1 at 0.0018 0.5038 0.0077
Sr ×1 at 0.5013 0.2545 0.5042
Sr ×1 at 0.9986 0.9959 0.9927
Sr ×1 at 0.0050 0.7399 0.4971
Sr ×1 at 0.4992 0.5040 0.0067
Sr ×1 at 0.9982 0.2516 0.5006
Sr ×1 at 0.5014 0.0007 0.9945
Fe ×1 at 0.7516 0.1287 0.7493
Fe ×1 at 0.2504 0.8745 0.2508
Fe ×1 at 0.2485 0.3514 0.2482
Fe ×1 at 0.7480 0.6451 0.7518
Sn ×1 at 0.2510 0.6240 0.7497
Sn ×1 at 0.7492 0.3744 0.2506
Sn ×1 at 0.2492 0.1249 0.7487
Sn ×1 at 0.7508 0.8762 0.2512
O ×1 at 0.2741 0.8769 0.7509
O ×1 at 0.7283 0.6272 0.2515
O ×1 at 0.2233 0.3726 0.7483
O ×1 at 0.7729 0.1226 0.2478
O ×1 at 0.2692 0.6518 0.2494
O ×1 at 0.7748 0.3484 0.7488
O ×1 at 0.2274 0.1148 0.2523
O ×1 at 0.7261 0.8858 0.7506
O ×1 at 0.0034 0.4062 0.2675
O ×1 at 0.5121 0.1639 0.7786
O ×1 at 0.0118 0.8756 0.2882
O ×1 at 0.5033 0.6154 0.7814
O ×1 at 0.9966 0.6343 0.7306
O ×1 at 0.4963 0.3433 0.2170
O ×1 at 0.9881 0.0789 0.7139
O ×1 at 0.4879 0.8873 0.2215
O ×1 at 0.2753 0.4999 0.4934
O ×1 at 0.7817 0.2395 0.9848
O ×1 at 0.2854 0.9997 0.4917
O ×1 at 0.7777 0.7445 0.9987
O ×1 at 0.7251 0.4964 0.5063
O ×1 at 0.2229 0.2524 0.0010
O ×1 at 0.7150 0.0059 0.5086
O ×1 at 0.2173 0.7600 0.0149
Volume 122.8 Å³ per formula unit, formation energy -2290 kJ/mol

### FeTiN2
Space group Pnma (No. 62), 16 atoms in the conventional cell
Cell: a = 5.984 Å, b = 4.182 Å, c = 6.941 Å
Ti ×4 at 0.5874 0.7500 0.1284
Fe ×4 at 0.5826 0.7500 0.6238
N ×4 at 0.5765 0.2500 0.1172
N ×4 at 0.5850 0.2500 0.6311
Volume 43.4 Å³ per formula unit, formation energy -319 kJ/mol

### Nb12Br17F13
Space group P1 (No. 1), 42 atoms in the conventional cell
Cell: a = 9.530 Å, b = 9.570 Å, c = 12.964 Å, α = 68.82 °, β = 69.17 °, γ = 60.40 °
Nb ×1 at 0.0010 0.1205 0.1029
Nb ×1 at 0.7776 0.0059 0.1022
Nb ×1 at 0.1144 0.7867 0.1005
Nb ×1 at 0.7188 0.3840 0.3974
Nb ×1 at 0.4980 0.7197 0.3981
Nb ×1 at 0.3814 0.4991 0.3961
Nb ×1 at 0.6188 0.5006 0.6014
Nb ×1 at 0.5020 0.2796 0.6000
Nb ×1 at 0.2821 0.6143 0.6016
Nb ×1 at 0.8816 0.2213 0.8982
Nb ×1 at 0.2188 0.0051 0.8991
Nb ×1 at 0.9998 0.8837 0.9019
Br ×1 at 0.0038 0.7313 0.7604
Br ×1 at 0.7518 0.5093 0.7502
Br ×1 at 0.5074 0.9940 0.7506
Br ×1 at 0.8546 0.4218 0.0014
Br ×1 at 0.7303 0.8476 0.0038
Br ×1 at 0.4166 0.7248 0.9988
Br ×1 at 0.9207 0.3559 0.5013
Br ×1 at 0.7762 0.0806 0.4982
Br ×1 at 0.6454 0.7759 0.5003
Br ×1 at 0.3551 0.2236 0.4971
Br ×1 at 0.2236 0.9177 0.5018
Br ×1 at 0.0793 0.6430 0.4984
Br ×1 at 0.5781 0.2768 0.9968
Br ×1 at 0.2759 0.1493 0.0018
Br ×1 at 0.4913 0.0087 0.2501
Br ×1 at 0.2468 0.4929 0.2434
Br ×1 at 0.0086 0.2532 0.2513
F ×1 at 0.8968 0.7861 0.2064
F ×1 at 0.7849 0.1129 0.2102
F ×1 at 0.7143 0.6049 0.2912
F ×1 at 0.6012 0.3910 0.2891
F ×1 at 0.3875 0.7159 0.2898
F ×1 at 0.1117 0.8976 0.2095
F ×1 at 0.8897 0.0987 0.7923
F ×1 at 0.6135 0.2835 0.7078
F ×1 at 0.4001 0.6089 0.7088
F ×1 at 0.2866 0.3933 0.7071
F ×1 at 0.2160 0.8867 0.7958
F ×1 at 0.1012 0.2182 0.7906
F ×1 at 0.1183 0.6569 0.0016
Volume 935.5 Å³ per formula unit, formation energy -7426 kJ/mol

### Zr2Pt
Space group Fd-3m (No. 227), 96 atoms in the conventional cell, origin choice 2
Cell: a = 12.488 Å
Zr ×16 at 0.0000 0.7500 0.7500
Zr ×48 at 0.8750 0.8750 0.1879
Pt ×32 at 0.7787 0.4713 0.4713
Volume 60.9 Å³ per formula unit, formation energy -211 kJ/mol

### MgNi2
Space group I4/mmm (No. 139), 6 atoms in the conventional cell
Cell: a = 2.795 Å, c = 9.800 Å
Mg ×2 at 0.5000 0.5000 0.5000
Ni ×4 at 0.0000 0.0000 0.3216
Volume 38.3 Å³ per formula unit, formation energy -6 kJ/mol

### LiFeP4O12
Space group C222_1 (No. 20), 144 atoms in the conventional cell
Cell: a = 8.924 Å, b = 11.293 Å, c = 18.295 Å
Li ×8 at 0.2372 0.8990 0.6502
Fe ×8 at 0.7254 0.1954 0.8815
P ×8 at 0.5772 0.3351 0.1337
P ×8 at 0.4726 0.2401 0.9978
P ×4 at 0.5000 0.1028 0.7500
P ×8 at 0.2597 0.0386 0.1877
P ×4 at 0.3977 0.0000 0.5000
O ×8 at 0.5816 0.3672 0.3483
O ×8 at 0.6516 0.2363 0.1709
O ×8 at 0.6827 0.2760 0.4836
O ×8 at 0.4168 0.3121 0.4528
O ×8 at 0.5241 0.2522 0.9207
O ×8 at 0.6186 0.1688 0.7898
O ×8 at 0.7157 0.1473 0.3568
O ×8 at 0.5082 0.1041 0.4794
O ×8 at 0.8254 0.0481 0.6334
O ×8 at 0.5755 0.0185 0.6916
O ×8 at 0.6853 0.0280 0.9306
O ×8 at 0.1891 0.0433 0.2596
Volume 230.5 Å³ per formula unit, formation energy -4080 kJ/mol

* * *

Relaxed crystal structures (±0.05 eV per atom)

### ScTcSi2
Space group Cm (No. 8), 8 atoms in the conventional cell
Cell: a = 7.887 Å, b = 3.262 Å, c = 5.970 Å, β = 121.93 °
Sc ×2 at 0.2109 0.5000 0.9783; neighbours 7 Si at 2.71–3.51 Å, 4 Tc at 2.76–3.95 Å, 2 Sc at 3.26 Å
Si ×2 at 0.7988 0.5000 0.6902; neighbours 3 Tc at 2.44–2.49 Å, 2 Si at 2.63 Å, 3 Sc at 2.71–2.76 Å
Si ×2 at 0.5551 0.0000 0.3082; neighbours 3 Tc at 2.54–2.57 Å, 2 Si at 2.63 Å, 4 Sc at 2.82–3.51 Å
Tc ×2 at 0.9357 0.0000 0.5233; neighbours 6 Si at 2.44–2.57 Å, 4 Sc at 2.76–3.95 Å, 2 Tc at 3.26 Å
Volume 65.2 Å³ per formula unit, formation energy -1.93 eV per formula unit

---

### RbNaO
Space group P4/nmm (No. 129), 6 atoms in the conventional cell, origin choice 2
Cell: a = 4.035 Å, c = 6.467 Å
Rb ×2 at 0.7500 0.7500 0.6419; neighbours 6 O at 2.88–3.58 Å
Na ×2 at 0.2500 0.7500 0.0000; neighbours 4 O at 2.38 Å
O ×2 at 0.2500 0.2500 0.8039; neighbours 4 Na at 2.38 Å, 6 Rb at 2.88–3.58 Å
Volume 52.6 Å³ per formula unit, formation energy -3.85 eV per formula unit
Same arrangement of atoms: RbLiS

---

### Ca3Zr17O37
Space group R3m (No. 160), 171 atoms in the conventional cell
Cell: a = 3.591 Å, c = 178.834 Å
Ca ×3 at 0.3333 0.6667 0.3163; neighbours 4 O at 2.20–2.31 Å
Ca ×3 at 0.0000 0.0000 0.2993; neighbours 4 O at 2.20–2.31 Å
Ca ×3 at 0.3333 0.6667 0.0192; neighbours 7 O at 2.21–2.63 Å
Zr ×3 at 0.6667 0.3333 0.3333; neighbours 5 O at 1.83–2.31 Å
Zr ×3 at 0.6667 0.3333 0.2806; neighbours 7 O at 2.07–2.32 Å
Zr ×3 at 0.3333 0.6667 0.2644; neighbours 8 O at 2.10–2.30 Å
Zr ×3 at 0.0000 0.0000 0.2480; neighbours 8 O at 2.10–2.30 Å
Zr ×3 at 0.6667 0.3333 0.2317; neighbours 8 O at 2.10–2.30 Å
Zr ×3 at 0.3333 0.6667 0.2153; neighbours 8 O at 2.10–2.30 Å
Zr ×3 at 0.0000 0.0000 0.1990; neighbours 8 O at 2.10–2.30 Å
Zr ×3 at 0.6667 0.3333 0.1826; neighbours 8 O at 2.10–2.30 Å
Zr ×3 at 0.3333 0.6667 0.1662; neighbours 8 O at 2.10–2.30 Å
Zr ×3 at 0.0000 0.0000 0.1499; neighbours 8 O at 2.10–2.30 Å
Zr ×3 at 0.6667 0.3333 0.1335; neighbours 8 O at 2.10–2.30 Å
Zr ×3 at 0.3333 0.6667 0.1172; neighbours 8 O at 2.10–2.30 Å
Zr ×3 at 0.0000 0.0000 0.1008; neighbours 8 O at 2.10–2.30 Å
Zr ×3 at 0.6667 0.3333 0.0844; neighbours 8 O at 2.10–2.30 Å
Zr ×3 at 0.3333 0.6667 0.0681; neighbours 8 O at 2.10–2.30 Å
Zr ×3 at 0.0000 0.0000 0.0517; neighbours 8 O at 2.09–2.30 Å
Zr ×3 at 0.6667 0.3333 0.0351; neighbours 8 O at 2.08–2.35 Å
O ×3 at 0.6667 0.3333 0.3204; neighbours 3 Ca at 2.20 Å, 1 Zr at 2.31 Å
O ×3 at 0.3333 0.6667 0.3034; neighbours 4 Ca at 2.20–2.31 Å
O ×3 at 0.3333 0.6667 0.2772; neighbours 4 Zr at 2.16–2.30 Å
O ×3 at 0.0000 0.0000 0.2609; neighbours 4 Zr at 2.17–2.30 Å
O ×3 at 0.0000 0.0000 0.2864; neighbours 1 Ca at 2.31 Å, 3 Zr at 2.32 Å
O ×3 at 0.6667 0.3333 0.2445; neighbours 4 Zr at 2.17–2.30 Å
O ×3 at 0.6667 0.3333 0.2690; neighbours 4 Zr at 2.07–2.23 Å
O ×3 at 0.3333 0.6667 0.2527; neighbours 4 Zr at 2.10–2.23 Å
O ×3 at 0.3333 0.6667 0.2282; neighbours 4 Zr at 2.17–2.30 Å
O ×3 at 0.0000 0.0000 0.2118; neighbours 4 Zr at 2.17–2.30 Å
O ×3 at 0.0000 0.0000 0.2363; neighbours 4 Zr at 2.10–2.23 Å
O ×3 at 0.6667 0.3333 0.2200; neighbours 4 Zr at 2.10–2.23 Å
O ×3 at 0.6667 0.3333 0.1955; neighbours 4 Zr at 2.17–2.30 Å
O ×3 at 0.3333 0.6667 0.2036; neighbours 4 Zr at 2.10–2.23 Å
O ×3 at 0.3333 0.6667 0.1791; neighbours 4 Zr at 2.17–2.30 Å
O ×3 at 0.0000 0.0000 0.1628; neighbours 4 Zr at 2.17–2.30 Å
O ×3 at 0.0000 0.0000 0.1872; neighbours 4 Zr at 2.10–2.23 Å
O ×3 at 0.6667 0.3333 0.1709; neighbours 4 Zr at 2.10–2.23 Å
O ×3 at 0.6667 0.3333 0.1464; neighbours 4 Zr at 2.17–2.30 Å
O ×3 at 0.3333 0.6667 0.1545; neighbours 4 Zr at 2.10–2.23 Å
O ×3 at 0.3333 0.6667 0.1300; neighbours 4 Zr at 2.17–2.30 Å
O ×3 at 0.0000 0.0000 0.1382; neighbours 4 Zr at 2.10–2.23 Å
O ×3 at 0.0000 0.0000 0.1137; neighbours 4 Zr at 2.17–2.30 Å
O ×3 at 0.6667 0.3333 0.1218; neighbours 4 Zr at 2.10–2.23 Å
O ×3 at 0.6667 0.3333 0.0973; neighbours 4 Zr at 2.17–2.30 Å
O ×3 at 0.3333 0.6667 0.0809; neighbours 4 Zr at 2.17–2.30 Å
O ×3 at 0.3333 0.6667 0.1054; neighbours 4 Zr at 2.10–2.23 Å
O ×3 at 0.0000 0.0000 0.0891; neighbours 4 Zr at 2.10–2.23 Å
O ×3 at 0.0000 0.0000 0.0646; neighbours 4 Zr at 2.17–2.30 Å
O ×3 at 0.6667 0.3333 0.0727; neighbours 4 Zr at 2.10–2.23 Å
O ×3 at 0.6667 0.3333 0.0482; neighbours 4 Zr at 2.16–2.35 Å
O ×3 at 0.3333 0.6667 0.0324; neighbours 3 Zr at 2.13 Å, 1 Ca at 2.36 Å
O ×3 at 0.3333 0.6667 0.0563; neighbours 4 Zr at 2.10–2.23 Å
O ×3 at 0.0000 0.0000 0.0102; neighbours 1 Zr at 1.83 Å, 3 Ca at 2.63 Å
O ×3 at 0.0000 0.0000 0.0400; neighbours 4 Zr at 2.09–2.25 Å
O ×3 at 0.6667 0.3333 0.0235; neighbours 1 Zr at 2.08 Å, 3 Ca at 2.21 Å
O ×3 at 0.0000 0.0000 0.3319; neighbours 3 Zr at 2.09 Å
Volume 665.9 Å³ per formula unit, formation energy -206.30 eV per formula unit

---

### Zr2N2S
Space group P6_3/mmc (No. 194), 10 atoms in the conventional cell
Cell: a = 3.597 Å, c = 12.776 Å
Zr ×4 at 0.3333 0.6667 0.6028; neighbours 4 N at 2.12–2.18 Å, 3 S at 2.80 Å
S ×2 at 0.0000 0.0000 0.2500; neighbours 6 Zr at 2.80 Å
N ×4 at 0.6667 0.3333 0.5681; neighbours 4 Zr at 2.12–2.18 Å
Volume 71.6 Å³ per formula unit, formation energy -9.40 eV per formula unit
Same arrangement of atoms: Sc2SO2, Zr2N2Se, Tm2TeO2, Er2TeO2

---

### Li5TiP3
Space group C2/c (No. 15), 36 atoms in the conventional cell
Cell: a = 12.986 Å, b = 5.848 Å, c = 8.189 Å, β = 108.38 °
Li ×8 at 0.8288 0.2587 0.4028; neighbours 4 P at 2.48–2.60 Å, 5 Li at 2.83–2.96 Å, 1 Ti at 3.01 Å
Li ×8 at 0.8294 0.2410 0.9261; neighbours 4 P at 2.52–2.68 Å, 5 Li at 2.70–2.93 Å, 1 Ti at 3.00 Å
Li ×4 at 0.0000 0.7301 0.7500; neighbours 4 P at 2.45–2.58 Å, 4 Li at 2.88 Å, 2 Ti at 2.89–2.96 Å
Ti ×4 at 0.5000 0.2634 0.2500; neighbours 4 P at 2.34–2.47 Å, 6 Li at 2.89–3.01 Å
P ×4 at 0.0000 0.0000 0.5000; neighbours 2 Ti at 2.47 Å, 6 Li at 2.53–2.60 Å
P ×8 at 0.8450 0.4684 0.6731; neighbours 1 Ti at 2.34 Å, 7 Li at 2.45–2.68 Å
Volume 147.5 Å³ per formula unit, formation energy -7.51 eV per formula unit

---

### RuC2N2
Space group Pbca (No. 61), 40 atoms in the conventional cell
Cell: a = 5.934 Å, b = 7.106 Å, c = 11.269 Å
Ru ×8 at 0.5017 0.6072 0.3681; neighbours 2 C at 1.85–1.88 Å, 4 N at 2.08–2.31 Å
C ×8 at 0.7527 0.7376 0.4209; neighbours 1 N at 1.19 Å, 1 Ru at 1.85 Å
C ×8 at 0.3991 0.8442 0.3171; neighbours 1 N at 1.20 Å, 1 Ru at 1.88 Å
N ×8 at 0.8842 0.8473 0.4605; neighbours 1 C at 1.19 Å, 2 Ru at 2.08–2.23 Å
N ×8 at 0.3362 0.9992 0.2922; neighbours 1 C at 1.20 Å, 2 Ru at 2.19–2.31 Å
Volume 59.4 Å³ per formula unit, formation energy 2.24 eV per formula unit

---

### MoPO5
Space group Pna2_1 (No. 33), 56 atoms in the conventional cell
Cell: a = 12.796 Å, b = 6.361 Å, c = 10.713 Å
Mo ×4 at 0.6160 0.5220 0.5297; neighbours 6 O at 1.72–2.11 Å
Mo ×4 at 0.7459 0.7385 0.2669; neighbours 6 O at 1.71–2.19 Å
P ×4 at 0.4992 0.3407 0.7635; neighbours 4 O at 1.52–1.54 Å
P ×4 at 0.6811 0.0240 0.5056; neighbours 4 O at 1.52–1.55 Å
O ×4 at 0.4841 0.4561 0.8870; neighbours 1 P at 1.53 Å, 1 Mo at 2.00 Å
O ×4 at 0.5079 0.5036 0.6571; neighbours 1 P at 1.54 Å, 1 Mo at 1.95 Å
O ×4 at 0.5952 0.8021 0.2409; neighbours 1 P at 1.53 Å, 1 Mo at 1.99 Å
O ×4 at 0.6099 0.2139 0.4888; neighbours 1 P at 1.52 Å, 1 Mo at 2.01 Å
O ×4 at 0.5988 0.2091 0.7665; neighbours 1 P at 1.52 Å, 1 Mo at 2.00 Å
O ×4 at 0.6130 0.8338 0.5387; neighbours 1 P at 1.53 Å, 1 Mo at 1.99 Å
O ×4 at 0.7232 0.5591 0.3822; neighbours 2 Mo at 1.71–2.11 Å
O ×4 at 0.7423 0.5688 0.1140; neighbours 1 P at 1.55 Å, 1 Mo at 1.96 Å
O ×4 at 0.7194 0.4845 0.6305; neighbours 2 Mo at 1.72–2.19 Å
O ×4 at 0.7471 0.9794 0.3889; neighbours 1 P at 1.54 Å, 1 Mo at 2.01 Å
Volume 109.0 Å³ per formula unit, formation energy -15.12 eV per formula unit

---

### Sr5V2N6
Space group C2/c (No. 15), 52 atoms in the conventional cell
Cell: a = 10.318 Å, b = 6.529 Å, c = 13.577 Å, β = 101.74 °
Sr ×8 at 0.5689 0.2403 0.9982; neighbours 6 N at 2.64–3.01 Å
Sr ×8 at 0.1579 0.9089 0.7184; neighbours 5 N at 2.50–2.66 Å
Sr ×4 at 0.5000 0.8799 0.7500; neighbours 6 N at 2.58–3.05 Å
V ×8 at 0.7755 0.1353 0.5734; neighbours 4 N at 1.81–1.97 Å, 1 V at 2.46 Å
N ×8 at 0.9408 0.0491 0.6282; neighbours 1 V at 1.81 Å, 5 Sr at 2.50–2.78 Å
N ×8 at 0.6494 0.0476 0.6423; neighbours 1 V at 1.84 Å, 5 Sr at 2.57–2.92 Å
N ×8 at 0.2753 0.9368 0.5678; neighbours 2 V at 1.94–1.97 Å, 4 Sr at 2.59–3.05 Å
Volume 223.9 Å³ per formula unit, formation energy -13.36 eV per formula unit